## Crystal structure (computed, ±3 kJ/mol per atom)

### Li3Mn5FeO12
Space group C2/c (No. 15), 84 atoms in the conventional cell
Cell: a = 8.432 Å, b = 8.130 Å, c = 12.762 Å, β = 108.47 °
Li ×8 at 0.1734 0.6223 0.5825; neighbours 4 O at 1.94–2.00 Å
Li ×4 at 0.5000 0.3683 0.7500; neighbours 4 O at 1.92–1.98 Å
Mn ×4 at 0.0000 0.0000 0.5000; neighbours 6 O at 1.88–1.92 Å
Mn ×8 at 0.0802 0.2466 0.6659; neighbours 6 O at 1.88–1.93 Å
Mn ×8 at 0.3285 0.9956 0.6701; neighbours 6 O at 1.91–2.16 Å
Fe ×4 at 0.2500 0.2500 0.5000; neighbours 6 O at 2.01–2.04 Å
O ×8 at 0.0129 0.2356 0.5082; neighbours 2 Mn at 1.91 Å, 1 Li at 2.00 Å, 1 Fe at 2.04 Å
O ×8 at 0.2324 0.0049 0.5115; neighbours 2 Mn at 1.92 Å, 1 Li at 1.94 Å, 1 Fe at 2.01 Å
O ×8 at 0.3059 0.2329 0.6658; neighbours 2 Mn at 1.91–1.94 Å, 1 Li at 1.98 Å, 1 Fe at 2.02 Å
O ×8 at 0.0699 0.0140 0.6550; neighbours 3 Mn at 1.88–2.13 Å, 1 Li at 1.92 Å
O ×8 at 0.0852 0.4780 0.6731; neighbours 3 Mn at 1.88–2.16 Å, 1 Li at 1.95 Å
O ×8 at 0.8573 0.2573 0.6764; neighbours 3 Mn at 1.91–1.95 Å, 1 Li at 1.97 Å
Volume 207.4 Å³ per formula unit, formation energy -4148 kJ/mol